Crystal structures (computed, machine-learned potential, ±0.05 eV per atom)

### PdCrH12N4O4
Space group I4_1/amd (No. 141), 88 atoms in the conventional cell, origin choice 2
Cell: a = 7.279 Å, c = 15.334 Å
Cr ×4 at 0.0000 0.7500 0.1250
H ×16 at 0.1850 0.2500 0.0574
H ×32 at 0.1622 0.3634 0.1503
Pd ×4 at 0.5000 0.7500 0.8750
N ×16 at 0.2206 0.2500 0.1223
O ×16 at 0.1860 0.2500 0.9368
Volume 203.1 Å³ per formula unit, formation energy -14.99 eV per formula unit

### LiInI4
Space group P2_1/c (No. 14), 24 atoms in the conventional cell
Cell: a = 8.195 Å, b = 7.319 Å, c = 14.809 Å, β = 92.74 °
Li ×4 at 0.1419 0.5133 0.3755
In ×4 at 0.3049 0.6732 0.6007
I ×4 at 0.3193 0.8312 0.4362
I ×4 at 0.8204 0.6669 0.4391
I ×4 at 0.0547 0.8290 0.6896
I ×4 at 0.5856 0.6785 0.7024
Volume 221.8 Å³ per formula unit, formation energy -5.27 eV per formula unit

### Li3V2O4F2
Space group P2_1/m (No. 11), 22 atoms in the conventional cell
Cell: a = 5.025 Å, b = 5.931 Å, c = 7.726 Å, β = 103.05 °
Li ×2 at 0.3230 0.2500 0.8778
Li ×4 at 0.7814 0.0018 0.8856
V ×2 at 0.5133 0.2500 0.4881
V ×2 at 0.0000 0.5000 0.5000
O ×2 at 0.7640 0.2500 0.3612
O ×2 at 0.2208 0.2500 0.6275
O ×4 at 0.2896 0.9967 0.3636
F ×2 at 0.5000 0.0000 0.0000
F ×2 at 0.0208 0.2500 0.9831
Volume 112.2 Å³ per formula unit, formation energy -29.77 eV per formula unit


Crystal structures (±0.05 eV/atom)

TmRh3C
Space group Pm-3m (No. 221), 5 atoms in the conventional cell
Cell: a = 4.113 Å
Tm ×1 at 0.5000 0.5000 0.5000; neighbours 12 Rh at 2.91 Å, 6 Tm at 4.11 Å
Rh ×3 at 0.5000 0.0000 0.0000; neighbours 2 C at 2.06 Å, 4 Tm at 2.91 Å, 8 Rh at 2.91 Å
C ×1 at 0.0000 0.0000 0.0000; neighbours 6 Rh at 2.06 Å
Volume 69.6 Å³ per formula unit, formation energy -0.533 eV/atom
Same arrangement of atoms: EuRh3C, EuRh3B

TaCoGe
Space group Pnma (No. 62), 12 atoms in the conventional cell
Cell: a = 6.283 Å, b = 3.725 Å, c = 7.124 Å
Ta ×4 at 0.0220 0.7500 0.8184; neighbours 6 Ge at 2.65–3.50 Å, 6 Co at 2.80–2.96 Å, 6 Ta at 3.20–3.72 Å
Co ×4 at 0.1409 0.7500 0.4373; neighbours 4 Ge at 2.34–2.40 Å, 2 Co at 2.72 Å, 6 Ta at 2.80–2.96 Å
Ge ×4 at 0.7689 0.7500 0.3800; neighbours 4 Co at 2.34–2.40 Å, 6 Ta at 2.65–3.50 Å
Volume 41.7 Å³ per formula unit, formation energy -0.516 eV/atom

CaCoGe4O12
Space group Pm (No. 6), 18 atoms in the conventional cell
Cell: a = 5.055 Å, b = 7.388 Å, c = 5.292 Å, β = 100.97 °
Ca ×1 at 0.5896 0.5000 0.5449; neighbours 10 O at 2.32–3.10 Å
Co ×1 at 0.9117 0.0000 0.9145; neighbours 6 O at 1.88–2.09 Å
Ge ×2 at 0.4756 0.7431 0.0261; neighbours 6 O at 1.84–1.98 Å
Ge ×2 at 0.0447 0.2235 0.4405; neighbours 5 O at 1.76–2.05 Å
O ×2 at 0.6914 0.7701 0.3447; neighbours 2 Ge at 1.76–1.84 Å, 1 Ca at 2.36 Å
O ×2 at 0.3029 0.7037 0.6899; neighbours 2 Ge at 1.76–1.85 Å, 1 Ca at 2.32 Å
O ×2 at 0.7849 0.7324 0.8476; neighbours 1 Ge at 1.98 Å, 1 Co at 2.09 Å, 1 Ca at 2.43 Å
O ×2 at 0.1634 0.8190 0.1470; neighbours 2 Ge at 1.80–1.90 Å, 1 Co at 2.08 Å
O ×1 at 0.4647 0.5000 0.0967; neighbours 2 Ge at 1.84 Å, 2 Ca at 2.34–3.10 Å
O ×1 at 0.5521 0.0000 0.9607; neighbours 1 Co at 1.88 Å, 2 Ge at 1.98 Å
O ×1 at 0.0290 0.5000 0.4102; neighbours 2 Ge at 2.05 Å, 2 Ca at 2.46–2.79 Å
O ×1 at 0.0360 0.0000 0.5903; neighbours 2 Ge at 1.84 Å, 1 Co at 1.94 Å
Volume 194.0 Å³ per formula unit, formation energy -1.514 eV/atom